Mixtures of solids and their lowest-energy products at 0 K (computed, machine-learned potential)

CdF2 + XeF4: no products of lower energy found
FeI2 + Mn = Fe + MnI2   -35 ± 1.8 kcal/mol
Sm2Te3 + Be = BeTe + 2 SmTe   -6 ± 5 kcal/mol


SnBr2 + InBr3: no products of lower energy found
Sm2O3 + Rh: no products of lower energy found
K2Te + Li = K + KLiTe   -0.21 ± 0.15 eV
CeF3 + In: no products of lower energy found


Na2Te + SnTe: no products of lower energy found
SrS + Sn: no products of lower energy found
RbI + Ag: no products of lower energy found
BeF2 + Tc: no products of lower energy found
NdCl3 + Cu: no products of lower energy found
2 InF3 + KF -> KIn2F7   -15 ± 1.7 kcal/mol